Relaxed crystal structures (calculated, ±5 kJ/mol per atom)

HoV2O2
Space group I4_1/amd (No. 141), 40 atoms in the conventional cell, origin choice 2
Cell: a = 8.150 Å, c = 9.531 Å
Ho ×8 at 0.0000 0.0000 0.5000
V ×16 at 0.5000 0.9560 0.3683
O ×16 at 0.5000 0.0940 0.2252
Volume 79.1 Å³ per formula unit, formation energy -788 kJ/mol

LiPbBi3WClO8
Space group Cm (No. 8), 30 atoms in the conventional cell
Cell: a = 5.587 Å, b = 5.543 Å, c = 14.613 Å, β = 91.63 °
Li ×2 at 0.0204 0.5000 0.9933
Bi ×2 at 0.8917 0.5000 0.2015
Bi ×2 at 0.4731 0.5000 0.3715
Bi ×2 at 0.5039 0.5000 0.6250
Pb ×2 at 0.0150 0.5000 0.7887
W ×2 at 0.5167 0.5000 0.9992
Cl ×2 at 0.9943 0.5000 0.4935
O ×2 at 0.5438 0.5000 0.1367
O ×4 at 0.7717 0.7520 0.0068
O ×2 at 0.5277 0.5000 0.8776
O ×4 at 0.7597 0.7493 0.6979
O ×4 at 0.2308 0.2426 0.2969
Volume 226.2 Å³ per formula unit, formation energy -2239 kJ/mol

FeSO8
Space group P2_1/c (No. 14), 40 atoms in the conventional cell
Cell: a = 4.566 Å, b = 14.374 Å, c = 10.821 Å, β = 111.17 °
Fe ×4 at 0.9490 0.8976 0.7734
S ×4 at 0.4157 0.8597 0.1348
O ×4 at 0.2047 0.8529 0.2035
O ×4 at 0.5636 0.9458 0.1312
O ×4 at 0.8808 0.8276 0.4134
O ×4 at 0.4935 0.7796 0.0767
O ×4 at 0.2273 0.8478 0.7463
O ×4 at 0.0318 0.6019 0.9482
O ×4 at 0.6751 0.9438 0.6554
O ×4 at 0.9562 0.9051 0.9211
Volume 165.6 Å³ per formula unit, formation energy -547 kJ/mol

PbPtH2I6O19
Space group P1 (No. 1), 29 atoms in the conventional cell
Cell: a = 7.460 Å, b = 7.463 Å, c = 7.504 Å, α = 98.07 °, β = 96.71 °, γ = 97.39 °
H ×1 at 0.3225 0.4718 0.4490
H ×1 at 0.4753 0.4477 0.3256
Pt ×1 at 0.7279 0.7235 0.7255
Pb ×1 at 0.1790 0.1640 0.1740
I ×1 at 0.5828 0.3727 0.9456
I ×1 at 0.3803 0.9455 0.5812
I ×1 at 0.9463 0.5776 0.3733
I ×1 at 0.9070 0.1310 0.5959
I ×1 at 0.1355 0.5992 0.9031
I ×1 at 0.5982 0.9046 0.1297
O ×1 at 0.5337 0.5515 0.7985
O ×1 at 0.5466 0.7789 0.5328
O ×1 at 0.7924 0.5257 0.5480
O ×1 at 0.3823 0.3807 0.3819
O ×1 at 0.9450 0.2535 0.8235
O ×1 at 0.2575 0.8278 0.9345
O ×1 at 0.8230 0.9386 0.2552
O ×1 at 0.9229 0.8926 0.6472
O ×1 at 0.8994 0.6564 0.9214
O ×1 at 0.6610 0.9239 0.8972
O ×1 at 0.6238 0.5299 0.1582
O ×1 at 0.5496 0.1461 0.6354
O ×1 at 0.1565 0.6200 0.5298
O ×1 at 0.1348 0.1519 0.5374
O ×1 at 0.1587 0.5516 0.1310
O ×1 at 0.5443 0.1337 0.1515
O ×1 at 0.3421 0.3009 0.9267
O ×1 at 0.3196 0.9288 0.3405
O ×1 at 0.9304 0.3376 0.2968
Volume 406.3 Å³ per formula unit, formation energy -1366 kJ/mol

MgZnNi4O8
Space group P1 (No. 1), 14 atoms in the conventional cell
Cell: a = 2.951 Å, b = 6.908 Å, c = 7.039 Å, α = 80.23 °, β = 79.45 °, γ = 82.95 °
Mg ×1 at 0.3333 0.1675 0.1552
Zn ×1 at 0.6768 0.8496 0.7954
Ni ×1 at 0.3648 0.8228 0.4362
Ni ×1 at 0.9247 0.4770 0.7850
Ni ×1 at 0.0951 0.5390 0.1635
Ni ×1 at 0.6576 0.1945 0.5100
O ×1 at 0.1444 0.3363 0.3763
O ×1 at 0.4942 0.6970 0.2210
O ×1 at 0.5258 0.3190 0.7277
O ×1 at 0.8821 0.6771 0.5679
O ×1 at 0.8053 0.0142 0.3115
O ×1 at 0.1781 0.6681 0.9048
O ×1 at 0.2188 0.0033 0.6339
O ×1 at 0.8290 0.3511 0.0457
Volume 138.4 Å³ per formula unit, formation energy -1689 kJ/mol

DyCu4Al8
Space group I4/mmm (No. 139), 26 atoms in the conventional cell
Cell: a = 8.753 Å, c = 5.116 Å
Dy ×2 at 0.0000 0.0000 0.0000
Al ×8 at 0.0000 0.2185 0.5000
Al ×8 at 0.1529 0.5000 0.5000
Cu ×8 at 0.7500 0.7500 0.2500
Volume 196.0 Å³ per formula unit, formation energy -400 kJ/mol
Same arrangement of atoms: LaMn4Al8, NdCr4Al8, HoFe4Al8, PrCu4Al8